Lowest-energy products of mixtures of solids, 0 K (computed)

MgO + Pr2O3: no products of lower energy found
AuBr3 + Ac -> Au + AcBr3   -881 ± 10 kJ/mol
VCl5 + GdCl3: no products of lower energy found

---

MgO + SiO2 -> MgSiO3   -8 ± 1.9 kcal/mol
Yb2S3 + In2S3: no products of lower energy found
3 OsSe2 + 4 Sm -> 3 Os + 2 Sm2Se3   -440 ± 11 kcal/mol
ZnBr2 + WBr4: no products of lower energy found
TlI3 + MnI2: no products of lower energy found
MgI2 + SiI4: no products of lower energy found
TaF5 + SmF3: no products of lower energy found
4 RhBr3 + 3 Zr -> 4 Rh + 3 ZrBr4   -308 ± 9 kcal/mol
CCl3 + Ce -> C + CeCl3   -227 ± 2 kcal/mol
Er2O3 + Rh: no products of lower energy found